Crystal structures (computed, ±1.2 kcal/mol per atom)

### MoReB
Space group Fmmm (No. 69), 24 atoms in the conventional cell
Cell: a = 4.639 Å, b = 7.743 Å, c = 7.827 Å
Re ×8 at 0.0000 0.5000 0.3317; neighbours 4 B at 2.35 Å, 3 Re at 2.63 Å, 8 Mo at 2.89–2.96 Å
B ×8 at 0.2500 0.2500 0.7500; neighbours 4 Re at 2.35 Å, 4 Mo at 2.36 Å
Mo ×8 at 0.5000 0.3328 0.5000; neighbours 4 B at 2.36 Å, 3 Mo at 2.59–2.65 Å, 8 Re at 2.89–2.96 Å
Volume 35.1 Å³ per formula unit, formation energy -19 kcal/mol

### MgU2Si2O16
Space group P-1 (No. 2), 21 atoms in the conventional cell
Cell: a = 6.722 Å, b = 6.958 Å, c = 7.335 Å, α = 71.88 °, β = 82.79 °, γ = 89.22 °
Mg ×1 at 0.5000 0.0000 0.0000; neighbours 6 O at 2.03–2.20 Å
U ×2 at 0.6358 0.7519 0.5045; neighbours 8 O at 1.85–3.25 Å
Si ×2 at 0.1847 0.7718 0.4319; neighbours 4 O at 1.58–1.73 Å
O ×2 at 0.9539 0.7484 0.5089; neighbours 1 Si at 1.58 Å, 1 U at 2.14 Å
O ×2 at 0.2181 0.8709 0.1817; neighbours 1 O at 1.35 Å, 1 Si at 1.73 Å, 1 Mg at 2.20 Å
O ×2 at 0.3194 0.9287 0.4894; neighbours 1 Si at 1.61 Å, 2 U at 2.26–2.44 Å
O ×2 at 0.6786 0.4250 0.5182; neighbours 1 Si at 1.61 Å, 2 U at 2.26–2.51 Å
O ×2 at 0.6455 0.8558 0.2392; neighbours 1 U at 1.85 Å, 1 Mg at 2.09 Å
O ×2 at 0.5702 0.7038 0.7802; neighbours 1 O at 1.35 Å, 1 U at 1.94 Å
O ×2 at 0.8989 0.2316 0.8949; neighbours 1 O at 1.35 Å
O ×2 at 0.4508 0.2724 0.0422; neighbours 1 O at 1.35 Å, 1 Mg at 2.03 Å, 1 U at 3.25 Å
Volume 323.3 Å³ per formula unit, formation energy -1006 kcal/mol